# Solid-state reactions, energies at 0 K (computed)

3 Rb2Te + 2 LuBr3 = 6 RbBr + Lu2Te3   -128 ± 12 kcal/mol
3 SrI2 + 2 ScF3 = 3 SrF2 + 2 ScI3   74 ± 3 kcal/mol
3 Li2S + Gd2Te3 = 3 Li2Te + Gd2S3   -16 ± 10 kcal/mol
Cs2O + BeBr2 = 2 CsBr + BeO   -171 ± 2 kcal/mol
3 MgS + 2 ScI3 = 3 MgI2 + Sc2S3   -38 ± 7 kcal/mol
3 Na2O + 2 NdF3 = 6 NaF + Nd2O3   -149 ± 7 kcal/mol


# Lowest-energy products of mixtures of solids, 0 K

Rb2Te + In2Te3 ⟶ 2 RbInTe2   -140 ± 20 kJ/mol
CCl3 + Pr ⟶ C + PrCl3   -931 ± 10 kJ/mol
4 IrBr3 + 3 Th ⟶ 4 Ir + 3 ThBr4   -2267 ± 40 kJ/mol
Sm2O3 + Na: no products of lower energy found
SiCl4 + CCl4: no products of lower energy found
TbN + GdN: no products of lower energy found